Relaxed crystal structures (calculated, ±0.05 eV per atom)

Ga2SeS
Space group P-3m1 (No. 164), 8 atoms in the conventional cell
Cell: a = 3.664 Å, c = 15.708 Å
Ga ×2 at 0.3333 0.6667 0.3204; neighbours 3 Se at 2.43 Å, 1 Ga at 2.44 Å
Ga ×2 at 0.6667 0.3333 0.8351; neighbours 3 S at 2.35 Å, 1 Ga at 2.44 Å
Se ×2 at 0.6667 0.3333 0.3966; neighbours 3 Ga at 2.43 Å
S ×2 at 0.3333 0.6667 0.9008; neighbours 3 Ga at 2.35 Å
Volume 91.3 Å³ per formula unit, formation energy -3.00 eV per formula unit

Li6Ti2O7
Space group P2_1 (No. 4), 60 atoms in the conventional cell
Cell: a = 5.054 Å, b = 8.066 Å, c = 15.961 Å, β = 91.26 °
Li ×2 at 0.7662 0.5631 0.5577; neighbours 4 O at 1.89–2.05 Å
Li ×2 at 0.7258 0.5731 0.3162; neighbours 4 O at 2.04–2.36 Å
Li ×2 at 0.7997 0.7678 0.4491; neighbours 4 O at 1.89–2.13 Å
Li ×2 at 0.7189 0.7334 0.1769; neighbours 4 O at 1.90–2.04 Å
Li ×2 at 0.8341 0.5589 0.0568; neighbours 4 O at 1.92–2.08 Å
Li ×2 at 0.8623 0.5588 0.8311; neighbours 4 O at 1.97–2.10 Å
Li ×2 at 0.8060 0.7613 0.9290; neighbours 5 O at 2.02–2.38 Å
Li ×2 at 0.8173 0.2719 0.4102; neighbours 3 O at 1.84–2.02 Å
Li ×2 at 0.7744 0.0123 0.8204; neighbours 4 O at 1.94–1.99 Å
Li ×2 at 0.7782 0.7225 0.6924; neighbours 4 O at 2.01–2.04 Å
Li ×2 at 0.7298 0.0222 0.3207; neighbours 4 O at 1.88–2.10 Å
Li ×2 at 0.8252 0.2866 0.9269; neighbours 3 O at 1.91–1.94 Å
Ti ×2 at 0.7029 0.3036 0.1938; neighbours 4 O at 1.77–1.89 Å
Ti ×2 at 0.6720 0.0040 0.0439; neighbours 4 O at 1.77–1.89 Å
Ti ×2 at 0.7342 0.0177 0.5527; neighbours 4 O at 1.79–1.90 Å
Ti ×2 at 0.7898 0.3128 0.7012; neighbours 4 O at 1.78–1.89 Å
O ×2 at 0.0538 0.3883 0.7672; neighbours 1 Ti at 1.79 Å, 3 Li at 1.91–2.10 Å
O ×2 at 0.8320 0.0312 0.4458; neighbours 1 Ti at 1.79 Å, 4 Li at 2.02–2.13 Å
O ×2 at 0.8205 0.2473 0.2953; neighbours 1 Ti at 1.77 Å, 3 Li at 1.84–2.04 Å
O ×2 at 0.7938 0.7956 0.0561; neighbours 1 Ti at 1.80 Å, 4 Li at 1.92–2.05 Å
O ×2 at 0.8309 0.5067 0.1766; neighbours 1 Ti at 1.79 Å, 4 Li at 1.91–2.36 Å
O ×2 at 0.8439 0.1702 0.1083; neighbours 2 Ti at 1.89 Å, 2 Li at 1.97–2.02 Å
O ×2 at 0.9314 0.1761 0.6168; neighbours 2 Li at 1.89–2.18 Å, 2 Ti at 1.89 Å
O ×2 at 0.8009 0.8037 0.5737; neighbours 1 Ti at 1.79 Å, 4 Li at 1.96–2.01 Å
O ×2 at 0.7537 0.0534 0.9396; neighbours 1 Ti at 1.77 Å, 4 Li at 1.93–2.38 Å
O ×2 at 0.6172 0.5472 0.4394; neighbours 1 Ti at 1.80 Å, 3 Li at 2.01–2.06 Å
O ×2 at 0.6837 0.5033 0.9420; neighbours 1 Ti at 1.82 Å, 4 Li at 1.91–2.18 Å
O ×2 at 0.6560 0.7811 0.8094; neighbours 1 Ti at 1.82 Å, 4 Li at 1.97–2.10 Å
O ×2 at 0.6352 0.4974 0.6630; neighbours 1 Ti at 1.78 Å, 3 Li at 1.88–2.01 Å
O ×2 at 0.5706 0.1789 0.7547; neighbours 1 Ti at 1.78 Å, 3 Li at 1.90–2.04 Å
Volume 162.6 Å³ per formula unit, formation energy -39.48 eV per formula unit

LiVH4PO7
Space group Cmce (No. 64), 112 atoms in the conventional cell
Cell: a = 8.950 Å, b = 9.019 Å, c = 12.515 Å
Li ×8 at 0.0000 0.1255 0.9372; neighbours 6 O at 2.00–2.49 Å
V ×8 at 0.0000 0.3791 0.7927; neighbours 6 O at 1.59–2.51 Å
P ×8 at 0.2500 0.1266 0.7500; neighbours 4 O at 1.53–1.55 Å
H ×16 at 0.2257 0.0169 0.0616; neighbours 1 O at 0.97 Å
H ×16 at 0.0836 0.3569 0.0379; neighbours 1 O at 0.97 Å
O ×16 at 0.3427 0.0298 0.8274; neighbours 1 P at 1.55 Å, 1 V at 2.00 Å
O ×8 at 0.0000 0.3902 0.6662; neighbours 1 V at 1.59 Å, 1 Li at 2.49 Å
O ×16 at 0.1489 0.2200 0.8218; neighbours 1 P at 1.53 Å, 1 V at 1.99 Å, 1 Li at 2.14 Å
O ×8 at 0.1613 0.0000 0.0000; neighbours 2 H at 0.97 Å, 2 Li at 2.00 Å
O ×8 at 0.0000 0.3351 0.9911; neighbours 2 H at 0.97 Å, 1 Li at 2.01 Å, 1 V at 2.51 Å
Volume 126.3 Å³ per formula unit, formation energy -27.64 eV per formula unit

Au3Zn
Space group Cmce (No. 64), 32 atoms in the conventional cell
Cell: a = 16.649 Å, b = 5.552 Å, c = 5.553 Å
Zn ×8 at 0.6348 0.5000 0.0000; neighbours 10 Au at 2.68–2.79 Å
Au ×8 at 0.0000 0.8128 0.1873; neighbours 2 Zn at 2.68 Å, 9 Au at 2.84–2.94 Å
Au ×8 at 0.8800 0.0000 0.5000; neighbours 4 Zn at 2.79 Å, 8 Au at 2.84–2.92 Å
Au ×8 at 0.7500 0.2498 0.7500; neighbours 4 Zn at 2.74 Å, 8 Au at 2.78–2.92 Å
Volume 64.2 Å³ per formula unit, formation energy -0.67 eV per formula unit

KMoN2
Space group P2_1/c (No. 14), 64 atoms in the conventional cell
Cell: a = 16.039 Å, b = 5.907 Å, c = 11.872 Å, β = 90.27 °
K ×4 at 0.4283 0.2391 0.4943; neighbours 8 N at 2.84–3.44 Å
K ×4 at 0.0688 0.7579 0.0042; neighbours 8 N at 2.91–3.59 Å
K ×4 at 0.3057 0.3596 0.7473; neighbours 6 N at 2.81–3.44 Å
K ×4 at 0.1935 0.6631 0.2767; neighbours 6 N at 2.81–3.28 Å
Mo ×4 at 0.3178 0.7472 0.5164; neighbours 4 N at 1.87–1.90 Å
Mo ×4 at 0.1855 0.2714 0.0061; neighbours 4 N at 1.88 Å
Mo ×4 at 0.4416 0.8589 0.7680; neighbours 4 N at 1.86–1.92 Å
Mo ×4 at 0.0567 0.2178 0.2597; neighbours 4 N at 1.88–1.91 Å
N ×4 at 0.4669 0.1765 0.7650; neighbours 2 Mo at 1.86–1.92 Å, 3 K at 2.81–3.29 Å
N ×4 at 0.0405 0.8979 0.2600; neighbours 2 Mo at 1.90 Å, 3 K at 2.82–3.18 Å
N ×4 at 0.4075 0.7865 0.9172; neighbours 2 Mo at 1.87–1.90 Å, 3 K at 2.84–3.25 Å
N ×4 at 0.1029 0.3056 0.4001; neighbours 2 Mo at 1.88–1.89 Å, 4 K at 2.91–3.59 Å
N ×4 at 0.3533 0.8166 0.6654; neighbours 2 Mo at 1.88–1.90 Å, 4 K at 2.89–3.44 Å
N ×4 at 0.1330 0.2996 0.1477; neighbours 2 Mo at 1.88 Å, 3 K at 2.81–3.36 Å
N ×4 at 0.2422 0.5351 0.9583; neighbours 2 Mo at 1.89 Å, 4 K at 2.90–3.42 Å
N ×4 at 0.2621 0.4678 0.5182; neighbours 2 Mo at 1.88 Å, 4 K at 2.88–3.50 Å
Volume 70.3 Å³ per formula unit, formation energy -1.12 eV per formula unit

Cu6WGeS8
Space group P6_3mc (No. 186), 32 atoms in the conventional cell
Cell: a = 7.493 Å, c = 12.330 Å
Cu ×6 at 0.6785 0.8392 0.6047; neighbours 4 S at 2.28–2.32 Å, 1 W at 2.71 Å
Cu ×6 at 0.4966 0.9931 0.8541; neighbours 4 S at 2.31 Å, 1 W at 2.71 Å
Ge ×2 at 0.0000 0.0000 0.3511; neighbours 4 S at 2.22–2.24 Å
W ×2 at 0.6667 0.3333 0.9817; neighbours 4 S at 2.25 Å, 6 Cu at 2.71 Å
S ×2 at 0.0000 0.0000 0.5311; neighbours 1 Ge at 2.22 Å, 3 Cu at 2.28 Å
S ×6 at 0.1626 0.8374 0.7902; neighbours 1 Ge at 2.24 Å, 3 Cu at 2.29–2.31 Å
S ×6 at 0.5026 0.4974 0.0420; neighbours 1 W at 2.26 Å, 3 Cu at 2.32 Å
S ×2 at 0.3333 0.6667 0.2990; neighbours 1 W at 2.25 Å, 3 Cu at 2.31 Å
Volume 299.8 Å³ per formula unit, formation energy -7.84 eV per formula unit